EFe4P12 in Im-3 (No. 204): E = La, Ce, Pr, Nd, Sm, Eu, Gd, Tb and Yb (calculated, from a machine-learned potential, ±0.05 eV per atom)

compound  a (Å)  volume per formula unit (Å³)  E–P distance (Å)  energy of formation (eV per formula unit)
LaFe4P12  7.804  237.7                         3.00              -10.43
CeFe4P12  7.768  234.3                         2.97              -10.92
PrFe4P12  7.779  235.3                         2.98              -10.48
NdFe4P12  7.775  235.0                         2.98              -10.41
SmFe4P12  7.767  234.3                         2.98              -10.28
EuFe4P12  7.780  235.4                         2.98              -9.39
GdFe4P12  7.764  234.0                         2.97              -10.11
TbFe4P12  7.757  233.4                         2.97              -10.09
YbFe4P12  7.756  233.3                         2.97              -9.25

---

Crystal structures of LiFe2P3O12 (±12 kJ/mol)

A) R32, 206.4 Å³ per formula unit, relative energy 25.4 kJ/mol; a = 8.395 Å, c = 20.289 Å
   Li: 6 O at 2.13–2.18 Å
   Fe: 6 O at 1.79–2.01 Å
   P: 4 O at 1.50–1.56 Å
   O: 1 P at 1.50–1.56 Å, 1 Fe at 1.79–2.01 Å, 0 to 1 Li at 2.13–2.18 Å
B) Pc, 207.7 Å³ per formula unit, relative energy 46.7 kJ/mol; a = 8.342 Å, b = 8.526 Å, c = 14.272 Å, β = 125.1 °
   Li: 4 to 5 O at 1.90–2.32 Å
   Fe: 6 O at 1.80–2.22 Å
   P: 4 O at 1.48–1.60 Å
   O: 1 P at 1.48–1.60 Å, 1 Fe at 1.80–2.22 Å, 0 to 1 Li at 1.90–2.32 Å
C) P1, 204.0 Å³ per formula unit, relative energy 0.0 kJ/mol; a = 8.058 Å, b = 8.068 Å, c = 8.577 Å, α = 62.4 °, β = 62.3 °, γ = 60.1 °
   Li: 4 to 5 O at 1.90–2.37 Å
   Fe: 6 O at 1.79–2.07 Å
   P: 4 O at 1.50–1.59 Å
   O: 1 P at 1.50–1.59 Å, 1 Fe at 1.79–2.07 Å, 0 to 1 Li at 1.90–2.37 Å

---

Crystal structures of FeP2O7 (±1.5 kcal/mol)

a) C2/c, 111.8 Å³ per formula unit, relative energy 3.5 kcal/mol; a = 9.153 Å, b = 7.869 Å, c = 13.188 Å, β = 109.7 °
   Fe: 6 O at 1.85–2.05 Å
   P: 4 O at 1.49–1.59 Å
   O: 1 to 2 P at 1.49–1.59 Å, 0 to 1 Fe at 1.85–2.05 Å
b) C2, 108.3 Å³ per formula unit, relative energy 3.6 kcal/mol; a = 6.381 Å, b = 7.771 Å, c = 4.445 Å, β = 100.6 °
   Fe: 6 O at 1.84–1.99 Å
   P: 4 O at 1.49–1.59 Å
   O: 1 to 2 P at 1.49–1.59 Å, 0 to 1 Fe at 1.84–1.99 Å
c) P-1, 131.5 Å³ per formula unit, relative energy 5.4 kcal/mol; a = 6.255 Å, b = 9.449 Å, c = 10.298 Å, α = 64.9 °, β = 86.8 °, γ = 73.1 °
   Fe: 6 O at 1.84–2.35 Å
   P: 4 O at 1.48–1.60 Å
   O: 1 to 2 P at 1.48–1.60 Å, 0 to 2 Fe at 1.84–2.35 Å
d) P-1, 120.4 Å³ per formula unit, relative energy 2.8 kcal/mol; a = 6.390 Å, b = 6.456 Å, c = 6.839 Å, α = 67.8 °, β = 67.3 °, γ = 78.9 °
   Fe: 6 O at 1.90–2.14 Å
   P: 4 O at 1.50–1.60 Å
   O: 1 to 2 P at 1.50–1.60 Å, 0 to 2 Fe at 1.90–2.14 Å
e) P2_1/c, 130.6 Å³ per formula unit, relative energy 4.1 kcal/mol; a = 8.044 Å, b = 5.143 Å, c = 13.446 Å, β = 110.1 °
   Fe: 6 O at 1.91–2.14 Å
   P: 4 O at 1.48–1.61 Å
   O: 1 to 2 P at 1.48–1.61 Å, 0 to 1 Fe at 1.91–2.14 Å
f) P2_1, 119.2 Å³ per formula unit, relative energy 0.0 kcal/mol; a = 4.741 Å, b = 7.677 Å, c = 6.778 Å, β = 104.9 °
   Fe: 6 O at 1.84–2.02 Å
   P: 4 O at 1.49–1.59 Å
   O: 1 to 2 P at 1.49–1.59 Å, 0 to 1 Fe at 1.84–2.02 Å

---

Crystal structures of MgFe2P2O8 (±8 kJ/mol)

A) P1, 145.8 Å³ per formula unit, energy above the lowest 0.0 kJ/mol; a = 4.944 Å, b = 5.114 Å, c = 6.482 Å, α = 74.7 °, β = 87.2 °, γ = 67.5 °
   Mg: 5 O at 1.99–2.21 Å
   Fe: 5 O at 1.97–2.15 Å
   P: 4 O at 1.52–1.55 Å
   O: 1 P at 1.52–1.55 Å, 1 to 2 Fe at 1.97–2.15 Å, 0 to 1 Mg at 1.99–2.21 Å
B) C2/c, 146.6 Å³ per formula unit, energy above the lowest 7.5 kJ/mol; a = 16.267 Å, b = 5.124 Å, c = 16.155 Å, β = 119.5 °
   Mg: 6 O at 1.96–2.51 Å
   Fe: 4 to 6 O at 1.95–2.41 Å
   P: 4 O at 1.49–1.56 Å
   O: 1 P at 1.49–1.56 Å, 0 to 2 Fe at 1.95–2.41 Å, 0 to 1 Mg at 1.96–2.51 Å

---

Relaxed crystal structures (±0.03 eV per atom)

### Li2FeP2O7
Space group C2/c (No. 15), 48 atoms in the conventional cell
Cell: a = 15.295 Å, b = 4.927 Å, c = 8.752 Å, β = 114.75 °
Li ×8 at 0.8097 0.1421 0.9480
Fe ×4 at 0.0000 0.0000 0.5000
P ×8 at 0.1028 0.6306 0.3143
O ×4 at 0.0000 0.5235 0.7500
O ×8 at 0.8949 0.7659 0.3408
O ×8 at 0.8221 0.4176 0.1119
O ×8 at 0.8987 0.1564 0.5605
Volume 149.7 Å³ per formula unit, formation energy -29.38 eV per formula unit

### Li3Fe2P4O14
Space group P1 (No. 1), 92 atoms in the conventional cell
Cell: a = 9.593 Å, b = 9.659 Å, c = 10.920 Å, α = 78.14 °, β = 89.57 °, γ = 89.56 °
Li: neighbours 4 to 5 O at 1.79–2.49 Å
Fe: neighbours 5 to 6 O at 1.90–2.41 Å
P: neighbours 4 O at 1.46–1.61 Å
O: neighbours 1 to 2 P at 1.46–1.61 Å, 0 to 2 Li at 1.79–2.49 Å, 0 to 2 Fe at 1.90–2.41 Å
Volume 247.5 Å³ per formula unit, formation energy -55.41 eV per formula unit

### Li3Fe2P3O12
Space group C2 (No. 5), 160 atoms in the conventional cell
Cell: a = 14.073 Å, b = 13.276 Å, c = 9.671 Å, β = 94.65 °
Li ×4 at 0.2583 0.4684 0.8274
Li ×4 at 0.8829 0.7859 0.9786
Li ×4 at 0.7606 0.2711 0.2540
Li ×4 at 0.1856 0.5652 0.1454
Li ×4 at 0.8444 0.2922 0.5156
Li ×4 at 0.3466 0.5839 0.3859
Fe ×4 at 0.8912 0.8568 0.2788
Fe ×4 at 0.8861 0.1346 0.7794
Fe ×2 at 0.0000 0.4670 0.0000
Fe ×2 at 0.0000 0.2441 0.0000
Fe ×2 at 0.0000 0.7444 0.5000
Fe ×2 at 0.0000 0.5220 0.5000
P ×4 at 0.6096 0.5552 0.9005
P ×4 at 0.9887 0.6594 0.8015
P ×4 at 0.8010 0.3467 0.9306
P ×4 at 0.6149 0.4307 0.4010
P ×4 at 0.8026 0.6439 0.4191
P ×4 at 0.9887 0.3283 0.2974
O ×4 at 0.6873 0.5896 0.8114
O ×4 at 0.5717 0.4511 0.8568
O ×4 at 0.8901 0.6809 0.8482
O ×4 at 0.0565 0.7477 0.8414
O ×4 at 0.6436 0.5506 0.0555
O ×4 at 0.7386 0.3491 0.7947
O ×4 at 0.0312 0.5627 0.8651
O ×4 at 0.8618 0.4438 0.9383
O ×4 at 0.5789 0.5334 0.3468
O ×4 at 0.7483 0.6275 0.2758
O ×4 at 0.7437 0.3405 0.0572
O ×4 at 0.0231 0.3483 0.8631
O ×4 at 0.8658 0.2517 0.9264
O ×4 at 0.8678 0.7401 0.4115
O ×4 at 0.0306 0.8540 0.3736
O ×4 at 0.6993 0.3933 0.3297
O ×4 at 0.7338 0.6694 0.5268
O ×4 at 0.0217 0.6433 0.3586
O ×4 at 0.6356 0.4438 0.5598
O ×4 at 0.8642 0.5516 0.4510
O ×4 at 0.0256 0.1323 0.8743
O ×4 at 0.8937 0.2952 0.3421
O ×4 at 0.0289 0.4241 0.3660
O ×4 at 0.0675 0.2479 0.3284
Volume 225.1 Å³ per formula unit, formation energy -47.70 eV per formula unit

### LiFePO5
Space group Pnma (No. 62), 32 atoms in the conventional cell
Cell: a = 7.506 Å, b = 5.925 Å, c = 7.625 Å
Li ×4 at 0.6262 0.2500 0.3367
Fe ×4 at 0.5000 0.0000 0.0000
P ×4 at 0.6374 0.7500 0.3288
O ×4 at 0.5054 0.2500 0.5394
O ×4 at 0.6045 0.7500 0.9062
O ×8 at 0.6334 0.5361 0.2094
O ×4 at 0.6727 0.2500 0.9127
Volume 84.8 Å³ per formula unit, formation energy -16.37 eV per formula unit

### Li2FeP2O8
Space group Cc (No. 9), 52 atoms in the conventional cell
Cell: a = 8.689 Å, b = 4.588 Å, c = 13.638 Å, β = 99.08 °
Li ×4 at 0.3362 0.0140 0.3348
Li ×4 at 0.0037 0.9804 0.7465
Fe ×4 at 0.4982 0.5177 0.5077
P ×4 at 0.3430 0.9965 0.1172
P ×4 at 0.1580 0.4956 0.3861
O ×4 at 0.4441 0.2716 0.1279
O ×4 at 0.3896 0.1896 0.5318
O ×4 at 0.3484 0.1700 0.7116
O ×4 at 0.1741 0.1226 0.0805
O ×4 at 0.0396 0.7418 0.3630
O ×4 at 0.1047 0.6732 0.9744
O ×4 at 0.1727 0.7139 0.8042
O ×4 at 0.3190 0.6474 0.4220
Volume 134.2 Å³ per formula unit, formation energy -28.99 eV per formula unit

### Li5Fe6P5O24
Space group P1 (No. 1), 40 atoms in the conventional cell
Cell: a = 6.391 Å, b = 6.716 Å, c = 10.308 Å, α = 106.90 °, β = 107.56 °, γ = 90.20 °
Li ×1 at 0.7581 0.7636 0.5178
Li ×1 at 0.5474 0.5220 0.0203
Li ×1 at 0.7615 0.2234 0.4762
Li ×1 at 0.0199 0.4976 0.0340
Li ×1 at 0.4837 0.9929 0.9789
Fe ×1 at 0.8883 0.3820 0.2440
Fe ×1 at 0.8135 0.8750 0.2402
Fe ×1 at 0.6291 0.6493 0.7525
Fe ×1 at 0.3890 0.8558 0.2439
Fe ×1 at 0.2288 0.2396 0.4563
Fe ×1 at 0.1246 0.1075 0.7579
P ×1 at 0.9947 0.9949 0.0027
P ×1 at 0.4775 0.3800 0.2567
P ×1 at 0.6201 0.2362 0.7482
P ×1 at 0.2504 0.7636 0.5083
P ×1 at 0.1244 0.5089 0.7478
O ×1 at 0.9721 0.2227 0.0750
O ×1 at 0.9495 0.1563 0.3268
O ×1 at 0.8652 0.6034 0.1782
O ×1 at 0.9113 0.6110 0.7111
O ×1 at 0.6915 0.4747 0.3809
O ×1 at 0.5572 0.2710 0.1287
O ×1 at 0.5278 0.8273 0.1039
O ×1 at 0.6715 0.9186 0.3833
O ×1 at 0.8032 0.1044 0.7201
O ×1 at 0.7594 0.8906 0.9115
O ×1 at 0.7057 0.4466 0.8682
O ×1 at 0.3689 0.2152 0.3021
O ×1 at 0.3307 0.5456 0.2169
O ×1 at 0.5209 0.3099 0.6118
O ×1 at 0.4923 0.7535 0.5899
O ×1 at 0.2450 0.9021 0.4098
O ×1 at 0.0841 0.8707 0.1078
O ×1 at 0.4472 0.1269 0.7846
O ×1 at 0.3298 0.6454 0.7722
O ×1 at 0.1536 0.5333 0.4287
O ×1 at 0.0985 0.8621 0.5944
O ×1 at 0.0940 0.3009 0.6193
O ×1 at 0.1586 0.4208 0.8748
O ×1 at 0.1507 0.9948 0.9141
Volume 401.6 Å³ per formula unit, formation energy -89.88 eV per formula unit

---

Li4M3FeP4O16 in Pm (No. 6): M = Mn, Co, Ni and Cu (±3 kJ/mol per atom)

compound,a (Å),b (Å),c (Å),β (°),energy of formation (kJ/mol)
Li4Mn3FeP4O16,4.695,6.038,10.353,90.1,-6860
Li4Co3FeP4O16,4.667,5.909,10.157,90.0,-6308
Li4Ni3FeP4O16,4.654,5.860,10.045,90.1,-6275
Li4Cu3FeP4O16,4.670,6.046,9.865,91.0,-5945